Relaxed crystal structures (computed, ±5 kJ/mol per atom)

BiTeIO3
Space group P-1 (No. 2), 24 atoms in the conventional cell
Cell: a = 4.404 Å, b = 5.724 Å, c = 21.766 Å, α = 87.82 °, β = 89.99 °, γ = 89.22 °
Bi ×2 at 0.7985 0.7669 0.2902; neighbours 6 O at 2.29–2.85 Å, 1 Te at 2.87 Å, 1 I at 3.78 Å
Bi ×2 at 0.2517 0.2749 0.0200; neighbours 3 O at 2.09–2.29 Å, 3 I at 2.92–3.71 Å
Te ×2 at 0.7038 0.6419 0.8034; neighbours 3 O at 1.80–1.99 Å
Te ×2 at 0.8995 0.6830 0.4194; neighbours 2 I at 2.80–3.16 Å, 1 Bi at 2.87 Å
I ×2 at 0.7146 0.1516 0.4269; neighbours 2 Te at 2.80–3.16 Å, 1 Bi at 3.78 Å
I ×2 at 0.7550 0.8628 0.1076; neighbours 3 Bi at 2.92–3.71 Å
O ×2 at 0.2424 0.6011 0.2461; neighbours 1 Te at 1.80 Å, 2 Bi at 2.38–2.82 Å
O ×2 at 0.7596 0.0046 0.7013; neighbours 1 O at 1.46 Å, 2 Bi at 2.37–2.78 Å
O ×2 at 0.7491 0.3715 0.2813; neighbours 1 O at 1.49 Å, 1 Bi at 2.29 Å
O ×2 at 0.2598 0.6440 0.7869; neighbours 1 O at 1.49 Å, 1 Te at 1.99 Å
O ×2 at 0.7459 0.9515 0.7675; neighbours 1 O at 1.46 Å, 1 Te at 1.92 Å, 1 Bi at 2.85 Å
O ×2 at 0.2484 0.6310 0.9945; neighbours 3 Bi at 2.09–2.29 Å
Volume 137.1 Å³ per formula unit, formation energy -208 kJ/mol

NaTa3
Space group Fm-3m (No. 225), 16 atoms in the conventional cell
Cell: a = 6.652 Å
Na ×4 at 0.0000 0.5000 0.0000; neighbours 14 Ta at 2.88–3.33 Å
Ta ×8 at 0.7500 0.7500 0.2500; neighbours 10 Ta at 2.88–3.33 Å, 4 Na at 2.88 Å
Ta ×4 at 0.0000 0.5000 0.5000; neighbours 8 Ta at 2.88 Å, 6 Na at 3.33 Å
Volume 73.6 Å³ per formula unit, formation energy 329 kJ/mol

MgCoMnS4
Space group Imma (No. 74), 28 atoms in the conventional cell
Cell: a = 6.890 Å, b = 6.944 Å, c = 10.441 Å
Mg ×4 at 0.0000 0.7500 0.8655; neighbours 4 S at 2.41 Å
Mn ×4 at 0.7500 0.2500 0.7500; neighbours 6 S at 2.38–2.58 Å
Co ×4 at 0.0000 0.5000 0.5000; neighbours 6 S at 2.28–2.30 Å
S ×8 at 0.0000 0.0183 0.7184; neighbours 1 Co at 2.28 Å, 2 Mn at 2.38 Å, 1 Mg at 2.41 Å
S ×8 at 0.2803 0.2500 0.9964; neighbours 2 Co at 2.30 Å, 1 Mg at 2.41 Å, 1 Mn at 2.58 Å
Volume 124.9 Å³ per formula unit, formation energy -593 kJ/mol

LiSnP2O7
Space group P-1 (No. 2), 22 atoms in the conventional cell
Cell: a = 5.808 Å, b = 5.943 Å, c = 9.577 Å, α = 81.60 °, β = 83.46 °, γ = 68.40 °
Li ×2 at 0.7195 0.4142 0.9286; neighbours 4 O at 1.82–2.38 Å
Sn ×2 at 0.7139 0.4901 0.4093; neighbours 5 O at 2.03–2.90 Å
P ×2 at 0.3293 0.0794 0.3231; neighbours 3 O at 1.61–1.68 Å
P ×2 at 0.7114 0.7307 0.1649; neighbours 3 O at 1.47–1.63 Å
O ×2 at 0.8851 0.1376 0.3721; neighbours 1 O at 1.48 Å, 1 Sn at 2.03 Å
O ×2 at 0.0692 0.1366 0.2509; neighbours 1 O at 1.48 Å, 1 P at 1.63 Å, 1 Sn at 2.83 Å
O ×2 at 0.5930 0.6166 0.0794; neighbours 1 P at 1.50 Å, 2 Li at 1.90–1.92 Å
O ×2 at 0.8635 0.5256 0.5960; neighbours 1 O at 1.46 Å, 2 Sn at 2.14–2.42 Å
O ×2 at 0.0466 0.2504 0.8847; neighbours 1 P at 1.47 Å, 1 Li at 1.82 Å
O ×2 at 0.4869 0.9973 0.8150; neighbours 2 P at 1.61–1.63 Å
O ×2 at 0.3373 0.3623 0.3007; neighbours 1 O at 1.46 Å, 1 P at 1.68 Å, 1 Li at 2.38 Å, 1 Sn at 2.90 Å
Volume 151.7 Å³ per formula unit, formation energy -1435 kJ/mol

Tm3Rh3Ga8
Space group Immm (No. 71), 28 atoms in the conventional cell
Cell: a = 4.124 Å, b = 9.659 Å, c = 12.172 Å
Tm ×2 at 0.5000 0.5000 0.5000; neighbours 12 Ga at 3.12–3.18 Å, 4 Rh at 3.39 Å, 4 Tm at 4.01–4.12 Å
Tm ×4 at 0.5000 0.5000 0.1702; neighbours 4 Rh at 2.92–2.98 Å, 12 Ga at 2.99–3.73 Å, 4 Tm at 4.01–4.14 Å
Ga ×8 at 0.5000 0.2160 0.3776; neighbours 3 Rh at 2.54–2.56 Å, 4 Ga at 2.61–2.98 Å, 4 Tm at 2.99–3.73 Å
Ga ×8 at 0.0000 0.6300 0.6703; neighbours 4 Ga at 2.51–2.66 Å, 1 Rh at 2.52 Å, 5 Tm at 3.10–3.57 Å
Rh ×2 at 0.0000 0.5000 0.0000; neighbours 4 Ga at 2.56 Å, 4 Tm at 2.92 Å, 4 Rh at 2.98 Å
Rh ×4 at 0.0000 0.7779 0.5000; neighbours 6 Ga at 2.52–2.54 Å, 2 Rh at 2.98 Å, 4 Tm at 2.98–3.39 Å
Volume 242.4 Å³ per formula unit, formation energy -1066 kJ/mol

LiBa2UO6
Space group Fm-3m (No. 225), 40 atoms in the conventional cell
Cell: a = 8.343 Å
Ba ×8 at 0.7500 0.7500 0.2500; neighbours 12 O at 2.95 Å
Li ×4 at 0.0000 0.5000 0.0000; neighbours 6 O at 2.14 Å
U ×4 at 0.0000 0.0000 0.0000; neighbours 6 O at 2.03 Å
O ×24 at 0.0000 0.0000 0.2439; neighbours 1 U at 2.03 Å, 1 Li at 2.14 Å, 4 Ba at 2.95 Å
Volume 145.2 Å³ per formula unit, formation energy -2859 kJ/mol

Cs3Sm7Te12
Space group Pmn2_1 (No. 31), 44 atoms in the conventional cell
Cell: a = 4.472 Å, b = 13.645 Å, c = 28.201 Å
Cs ×2 at 0.0000 0.0309 0.3727; neighbours 7 Te at 3.85–3.92 Å, 2 Cs at 4.47 Å, 3 Sm at 4.72–5.14 Å
Cs ×2 at 0.0000 0.4627 0.6337; neighbours 8 Te at 3.73–4.76 Å, 4 Cs at 4.47–4.87 Å, 3 Sm at 4.71–5.22 Å
Cs ×2 at 0.0000 0.3079 0.0278; neighbours 6 Te at 3.67–4.17 Å, 4 Sm at 4.42–5.24 Å, 4 Cs at 4.47–4.87 Å
Sm ×2 at 0.0000 0.6717 0.3184; neighbours 6 Te at 3.05–3.23 Å, 7 Sm at 4.37–4.62 Å, 1 Cs at 5.14 Å
Sm ×2 at 0.0000 0.8317 0.6818; neighbours 6 Te at 3.06–3.20 Å, 7 Sm at 4.38–4.56 Å, 3 Cs at 5.22–5.24 Å
Sm ×2 at 0.0000 0.3395 0.2867; neighbours 6 Te at 3.06–3.20 Å, 7 Sm at 4.38–4.62 Å, 1 Cs at 4.86 Å
Sm ×2 at 0.0000 0.1593 0.7132; neighbours 6 Te at 3.06–3.18 Å, 7 Sm at 4.37–4.60 Å, 1 Cs at 4.71 Å
Sm ×2 at 0.0000 0.2547 0.5005; neighbours 6 Te at 3.07–3.15 Å, 6 Sm at 4.40–4.47 Å, 2 Cs at 4.71–4.72 Å
Sm ×2 at 0.0000 0.5316 0.9145; neighbours 6 Te at 3.10–3.22 Å, 8 Sm at 4.40–4.59 Å, 1 Cs at 4.42 Å
Sm ×2 at 0.0000 0.9636 0.0836; neighbours 6 Te at 3.05–3.24 Å, 8 Sm at 4.40–4.60 Å, 1 Cs at 4.95 Å
Te ×2 at 0.0000 0.6248 0.4246; neighbours 3 Sm at 3.06–3.10 Å, 2 Cs at 3.78 Å
Te ×2 at 0.0000 0.8815 0.5754; neighbours 3 Sm at 3.08 Å, 2 Cs at 3.67 Å
Te ×2 at 0.0000 0.3249 0.1755; neighbours 3 Sm at 3.10–3.14 Å, 3 Cs at 3.85–4.17 Å
Te ×2 at 0.0000 0.1736 0.8225; neighbours 3 Sm at 3.08 Å, 2 Cs at 3.85 Å
Te ×2 at 0.0000 0.5887 0.0208; neighbours 3 Sm at 3.10–3.15 Å, 3 Cs at 3.84–3.95 Å
Te ×2 at 0.0000 0.8985 0.9800; neighbours 3 Sm at 3.05–3.11 Å, 2 Cs at 3.88 Å
Te ×2 at 0.0000 0.3142 0.3955; neighbours 4 Sm at 3.07–3.12 Å, 1 Cs at 3.92 Å
Te ×2 at 0.0000 0.1892 0.6045; neighbours 4 Sm at 3.07–3.11 Å, 1 Cs at 3.82 Å
Te ×2 at 0.0000 0.4959 0.8018; neighbours 5 Sm at 3.20–3.23 Å, 1 Cs at 4.76 Å
Te ×2 at 0.0000 0.0034 0.1969; neighbours 5 Sm at 3.18–3.24 Å
Te ×2 at 0.0000 0.6880 0.2105; neighbours 3 Sm at 3.05 Å, 2 Cs at 3.73 Å
Te ×2 at 0.0000 0.8137 0.7898; neighbours 3 Sm at 3.06 Å, 2 Cs at 3.87 Å
Volume 860.4 Å³ per formula unit, formation energy -3498 kJ/mol

Li3CoMnO5
Space group C2/m (No. 12), 40 atoms in the conventional cell
Cell: a = 23.248 Å, b = 2.816 Å, c = 4.948 Å, β = 95.19 °
Li ×2 at 0.5000 0.0000 0.5000; neighbours 6 O at 2.13–2.16 Å
Li ×4 at 0.4017 0.5000 0.2955; neighbours 6 O at 1.96–2.16 Å
Li ×4 at 0.2993 0.0000 0.1072; neighbours 6 O at 2.04–2.12 Å
Li ×2 at 0.5000 0.5000 0.0000; neighbours 6 O at 2.03–2.05 Å
Mn ×4 at 0.5979 0.0000 0.1907; neighbours 6 O at 1.77–2.01 Å, 2 Mn at 2.82 Å
Co ×4 at 0.2994 0.5000 0.5996; neighbours 6 O at 1.91 Å
O ×4 at 0.5562 0.5000 0.3384; neighbours 2 Mn at 1.89 Å, 4 Li at 1.98–2.13 Å
O ×4 at 0.4444 0.0000 0.1255; neighbours 1 Mn at 1.77 Å, 5 Li at 1.96–2.16 Å
O ×4 at 0.3512 0.5000 0.9227; neighbours 1 Co at 1.91 Å, 2 Mn at 1.95 Å, 3 Li at 2.09–2.12 Å
O ×4 at 0.2522 0.0000 0.7230; neighbours 3 Co at 1.91 Å, 3 Li at 2.07–2.11 Å
O ×4 at 0.6542 0.0000 0.5236; neighbours 2 Co at 1.91 Å, 1 Mn at 2.01 Å, 3 Li at 2.04–2.16 Å
Volume 80.7 Å³ per formula unit, formation energy -1930 kJ/mol

Relaxed crystal structures (±1.2 kcal/mol per atom)

ZnMnSi2O6
Space group C2/c (No. 15), 40 atoms in the conventional cell
Cell: a = 9.754 Å, b = 9.329 Å, c = 5.338 Å, β = 110.70 °
Mn ×4; neighbours 6 O at 2.12–2.30 Å
Zn ×4; neighbours 4 O at 1.92–2.03 Å
Si ×8; neighbours 4 O at 1.61–1.64 Å
O ×8; neighbours 2 Si at 1.63 Å
O ×8; neighbours 1 Si at 1.61 Å, 1 Zn at 1.92 Å, 1 Mn at 2.15 Å
O ×8; neighbours 1 Si at 1.63 Å, 1 Zn at 2.03 Å, 2 Mn at 2.12–2.30 Å
Volume 113.6 Å³ per formula unit, formation energy -627 kcal/mol

Ag2Cr3NbS8
Space group Cm (No. 8), 56 atoms in the conventional cell
Cell: a = 26.575 Å, b = 6.891 Å, c = 5.953 Å, β = 92.97 °
Nb ×2; neighbours 6 S at 2.35–2.60 Å
Nb ×2; neighbours 6 S at 2.35–2.58 Å
Cr ×4; neighbours 6 S at 2.36–2.44 Å
Cr ×2; neighbours 6 S at 2.37–2.44 Å
Cr ×4; neighbours 6 S at 2.36–2.43 Å
Cr ×2; neighbours 6 S at 2.39–2.46 Å
Ag ×2; neighbours 4 S at 2.39–2.76 Å
Ag ×2; neighbours 6 S at 2.48–3.05 Å
Ag ×2; neighbours 4 S at 2.41–2.69 Å
Ag ×2; neighbours 4 S at 2.39–2.71 Å
S ×4; neighbours 2 Cr at 2.37 Å, 2 Ag at 2.59–2.81 Å, 1 Nb at 2.60 Å
S ×2; neighbours 3 Cr at 2.36–2.41 Å, 1 Ag at 2.48 Å
S ×4; neighbours 1 Nb at 2.35 Å, 2 Cr at 2.43 Å
S ×2; neighbours 1 Nb at 2.36 Å, 2 Cr at 2.44 Å, 1 Ag at 2.71 Å
S ×2; neighbours 3 Cr at 2.37–2.39 Å, 1 Ag at 2.50 Å
S ×2; neighbours 2 Cr at 2.38 Å, 1 Ag at 2.41 Å, 1 Nb at 2.57 Å
S ×2; neighbours 2 Cr at 2.38 Å, 1 Ag at 2.39 Å, 1 Nb at 2.55 Å
S ×4; neighbours 2 Cr at 2.38 Å, 1 Nb at 2.58 Å, 2 Ag at 2.61–2.76 Å
S ×2; neighbours 3 Cr at 2.38 Å, 1 Ag at 2.55 Å
S ×4; neighbours 1 Nb at 2.35 Å, 2 Cr at 2.43–2.46 Å, 1 Ag at 3.05 Å
S ×2; neighbours 1 Nb at 2.37 Å, 2 Cr at 2.43 Å, 1 Ag at 2.69 Å
S ×2; neighbours 3 Cr at 2.36–2.40 Å, 1 Ag at 2.39 Å
Volume 272.2 Å³ per formula unit, formation energy -245 kcal/mol

AlH6B6C2Cl6
Space group P2_1/c (No. 14), 84 atoms in the conventional cell
Cell: a = 8.799 Å, b = 10.372 Å, c = 13.949 Å, β = 96.27 °
Al ×4; neighbours 2 C at 1.92 Å, 2 Cl at 2.39–2.45 Å
B ×4; neighbours 5 B at 1.75–1.79 Å, 1 Cl at 1.81 Å
B ×4; neighbours 5 B at 1.75–1.78 Å, 1 Cl at 1.81 Å
B ×4; neighbours 5 B at 1.77–1.79 Å, 1 Cl at 1.78 Å
B ×4; neighbours 5 B at 1.77–1.81 Å, 1 Cl at 1.77 Å
B ×4; neighbours 5 B at 1.77–1.81 Å, 1 Cl at 1.78 Å
B ×4; neighbours 5 B at 1.77–1.79 Å, 1 Cl at 1.77 Å
H ×4; neighbours 1 C at 1.09 Å
H ×4; neighbours 1 C at 1.09 Å
H ×4; neighbours 1 C at 1.09 Å
H ×4; neighbours 1 C at 1.09 Å
H ×4; neighbours 1 C at 1.09 Å
H ×4; neighbours 1 C at 1.09 Å
C ×4; neighbours 3 H at 1.09 Å, 1 Al at 1.92 Å
C ×4; neighbours 3 H at 1.09 Å, 1 Al at 1.92 Å
Cl ×4; neighbours 1 B at 1.81 Å, 1 Al at 2.45 Å
Cl ×4; neighbours 1 B at 1.81 Å, 1 Al at 2.39 Å
Cl ×4; neighbours 1 B at 1.78 Å
Cl ×4; neighbours 1 B at 1.77 Å
Cl ×4; neighbours 1 B at 1.78 Å
Cl ×4; neighbours 1 B at 1.77 Å
Volume 316.4 Å³ per formula unit, formation energy -293 kcal/mol

Tb5Te9
Space group P-4 (No. 81), 56 atoms in the conventional cell
Cell: a = 9.564 Å, c = 17.798 Å
Tb ×4; neighbours 9 Te at 3.13–3.82 Å, 4 Tb at 4.23–4.29 Å
Tb ×4; neighbours 8 Te at 3.10–3.26 Å, 4 Tb at 4.23–4.31 Å
Tb ×4; neighbours 8 Te at 3.08–3.27 Å, 4 Tb at 4.19–4.39 Å
Tb ×4; neighbours 8 Te at 3.10–3.27 Å, 4 Tb at 4.19–4.30 Å
Tb ×2; neighbours 9 Te at 3.16–3.32 Å, 4 Tb at 4.27–4.39 Å
Tb ×2; neighbours 7 Te at 3.09–3.12 Å, 4 Tb at 4.29–4.31 Å
Te ×4; neighbours 2 Te at 2.99–3.27 Å, 4 Tb at 3.13–3.26 Å
Te ×4; neighbours 1 Te at 2.96 Å, 4 Tb at 3.08–3.34 Å
Te ×2; neighbours 2 Te at 2.96 Å, 4 Tb at 3.13–3.26 Å
Te ×2; neighbours 2 Te at 2.99 Å, 4 Tb at 3.19–3.27 Å
Te ×2; neighbours 5 Tb at 3.12–3.15 Å
Te ×4; neighbours 5 Tb at 3.09–3.20 Å
Te ×4; neighbours 5 Tb at 3.09–3.22 Å
Te ×2; neighbours 5 Tb at 3.16–3.22 Å
Te ×4; neighbours 5 Tb at 3.11–3.23 Å
Te ×4; neighbours 5 Tb at 3.09–3.21 Å
Te ×4; neighbours 2 Te at 2.87–3.27 Å, 4 Tb at 3.10–3.82 Å
Volume 407.0 Å³ per formula unit, formation energy -485 kcal/mol